Reaction energies between solids at 0 K (calculated, machine-learned potential)

CsF + BeF2 -> CsBeF3
Formation energies (eV): CsF -5.755; BeF2 -10.728; CsBeF3 -17.181.
ΔE = 1×(-17.181) − 1×(-5.755) − 1×(-10.728) ≈ -0.70 ± 0.04 eV

KF + 2 BiF3 -> KBi2F7
Formation energies (eV): KF -5.888; BiF3 -9.476; KBi2F7 -25.024.
ΔE = 1×(-25.024) − 1×(-5.888) − 2×(-9.476) ≈ -0.18 ± 0.07 eV

2 P2O5 + Bi2O3 -> Bi2P4O13
Formation energies (eV): P2O5 -15.773; Bi2O3 -5.924; Bi2P4O13 -41.788.
ΔE = 1×(-41.788) − 2×(-15.773) − 1×(-5.924) ≈ -4.32 ± 0.3 eV

3 TiO2 + 2 ZnO -> Zn2Ti3O8
Formation energies (eV): TiO2 -9.833; ZnO -3.652; Zn2Ti3O8 -37.016.
ΔE = 1×(-37.016) − 3×(-9.833) − 2×(-3.652) ≈ -0.21 ± 0.2 eV

AlCl3 + SCl4 -> AlSCl7
Formation energies (eV): AlCl3 -7.366; SCl4 -1.161; AlSCl7 -9.025.
ΔE = 1×(-9.025) − 1×(-7.366) − 1×(-1.161) ≈ -0.50 ± 0.2 eV

Ta2O5 + 3 Ho2O3 -> 2 Ho3TaO7
Formation energies (eV): Ta2O5 -21.4787; Ho2O3 -19.5677; Ho3TaO7 -41.1691.
ΔE = 2×(-41.1691) − 1×(-21.4787) − 3×(-19.5677) ≈ -2.16 ± 0.4 eV

Cr2S3 + Sb2S3 -> 2 CrSbS3
Formation energies (eV): Cr2S3 -4.589; Sb2S3 -1.527; CrSbS3 -3.212.
ΔE = 2×(-3.212) − 1×(-4.589) − 1×(-1.527) ≈ -0.31 ± 0.2 eV

PbO + 2 Rb2O -> Rb4PbO3
Formation energies (eV): PbO -2.25; Rb2O -3.36; Rb4PbO3 -10.68.
ΔE = 1×(-10.68) − 1×(-2.25) − 2×(-3.36) = -1.71 ± 0.13 eV

KBr + TlBr3 -> KTlBr4
Formation energies (eV): KBr -4.010; TlBr3 -2.094; KTlBr4 -6.416.
ΔE = 1×(-6.416) − 1×(-4.010) − 1×(-2.094) ≈ -0.31 ± 0.04 eV

5 P2O5 + La2O3 -> 2 LaP5O14
Formation energies (eV): P2O5 -15.773; La2O3 -18.572; LaP5O14 -53.454.
ΔE = 2×(-53.454) − 5×(-15.773) − 1×(-18.572) ≈ -9.47 ± 0.7 eV

BaO + ThO2 = BaThO3   0.03 ± 0.08 eV
ZrF4 + CoF2 = CoZrF6   0.13 ± 0.06 eV
PCl5 + ICl3 = PICl8   -0.30 ± 0.07 eV

WO3 + 2 BaO ⟶ Ba2WO5   -330 ± 13 kJ/mol
MnO + 4 ZnO ⟶ Zn4MnO5   12 ± 16 kJ/mol
4 BaF2 + 3 NdF3 ⟶ Ba4Nd3F17   -65 ± 17 kJ/mol

2 UO3 + BaO → BaU2O7   −241 ± 16 kJ/mol
SnCl2 + LiCl → LiSnCl3   10 ± 4 kJ/mol
Na2S + 2 SiS2 → Na2Si2S5   −120 ± 20 kJ/mol
As2O3 + Sb2O3 → 2 SbAsO3   −11 ± 16 kJ/mol
ThO2 + Ta2O5 → ThTa2O7   −16 ± 16 kJ/mol
PdCl2 + 2 TeCl4 → PdTe2Cl10   0 ± 40 kJ/mol
3 BiF3 + 4 BaF2 → Ba4Bi3F17   −102 ± 17 kJ/mol
La2S3 + Ga2S3 → 2 LaGaS3   −29 ± 20 kJ/mol